Polymorphs of MgMn2V2O8 (computed, machine-learned potential, ±8 kJ/mol)

a) Amm2, 160.5 Å³ per formula unit, energy above the lowest 0.0 kJ/mol; a = 6.399 Å, b = 5.713 Å, c = 8.784 Å
   Mg (0.000, 0.500, 0.159): 4 O at 1.95–2.06 Å
   Mn (0.256, 0.500, 0.501): 6 O at 2.12–2.22 Å
   V (0.500, 0.500, 0.145): 4 O at 1.71–1.74 Å
   V (0.000, 0.500, 0.851): 4 O at 1.65–1.80 Å
   O (0.207, 0.500, 0.739): 1 V at 1.65 Å, 1 Mn at 2.12 Å
   O (0.000, 0.740, 0.984): 1 V at 1.80 Å, 1 Mg at 2.06 Å, 2 Mn at 2.22 Å
   O (0.500, 0.257, 0.031): 1 V at 1.71 Å, 2 Mn at 2.16 Å
   O (0.725, 0.500, 0.255): 1 V at 1.74 Å, 1 Mg at 1.95 Å, 1 Mn at 2.16 Å
b) Amm2, 172.3 Å³ per formula unit, energy above the lowest 181.6 kJ/mol; a = 6.336 Å, b = 5.562 Å, c = 9.775 Å
   Mg (0.000, 0.500, 0.659): 4 O at 1.93–1.98 Å
   Mn (0.275, 0.000, 0.920): 5 O at 2.04–2.28 Å
   V (0.000, 0.500, 0.924): 4 O at 1.67–1.76 Å
   V (0.500, 0.000, 0.608): 4 O at 1.70–1.76 Å
   O (0.284, 0.000, 0.711): 1 V at 1.70 Å, 1 Mn at 2.04 Å
   O (0.500, 0.258, 0.504): 1 V at 1.76 Å, 2 Mn at 2.13 Å
   O (0.000, 0.718, 0.505): 1 V at 1.76 Å, 1 Mg at 1.93 Å, 2 Mn at 2.28 Å
   O (0.799, 0.500, 0.814): 1 V at 1.67 Å, 1 Mg at 1.98 Å


Polymorphs of MgMn3Cr2VP6O24 (±6 kcal/mol)

1) P1, 424.5 Å³ per formula unit, relative energy 10.0 kcal/mol; a = 8.161 Å, b = 8.275 Å, c = 8.341 Å, α = 62.6 °, β = 63.5 °, γ = 62.8 °
   Mg: 6 O at 1.99–2.24 Å
   Mn: 6 O at 1.87–2.44 Å
   V: 6 O at 1.88–2.06 Å
   Cr: 6 O at 1.95–2.14 Å
   P: 4 O at 1.48–1.60 Å
   O: 1 P at 1.48–1.60 Å, 0 to 1 Mg at 1.99–2.24 Å, 0 to 1 Mn at 1.87–2.44 Å, 0 to 1 Cr at 1.95–2.14 Å, 0 to 1 V at 1.88–2.06 Å
2) P1, 438.2 Å³ per formula unit, relative energy 6.6 kcal/mol; a = 7.913 Å, b = 8.319 Å, c = 8.497 Å, α = 109.1 °, β = 117.4 °, γ = 98.7 °
   Mg: 5 O at 1.99–2.16 Å
   Mn: 5 to 6 O at 1.85–2.42 Å
   V: 6 O at 1.73–2.14 Å
   Cr: 4 to 6 O at 1.89–2.08 Å
   P: 4 O at 1.49–1.63 Å
   O: 1 P at 1.49–1.63 Å, 0 to 2 Mn at 1.85–2.42 Å, 0 to 1 Mg at 1.99–2.16 Å, 0 to 1 Cr at 1.89–2.08 Å, 0 to 1 V at 1.73–2.14 Å
3) P1, 434.0 Å³ per formula unit, relative energy 42.0 kcal/mol; a = 8.444 Å, b = 8.471 Å, c = 8.495 Å, α = 60.2 °, β = 60.4 °, γ = 90.0 °
   Mg: 6 O at 2.02–2.04 Å
   Mn: 6 O at 1.85–2.23 Å
   V: 6 O at 1.89–2.09 Å
   Cr: 6 O at 1.97–2.12 Å
   P: 4 O at 1.49–1.57 Å
   O: 1 P at 1.49–1.57 Å, 0 to 1 Mn at 1.85–2.23 Å, 0 to 1 Cr at 1.97–2.12 Å, 0 to 1 V at 1.89–2.09 Å, 0 to 1 Mg at 2.02–2.04 Å
4) P1, 443.1 Å³ per formula unit, relative energy 12.4 kcal/mol; a = 7.863 Å, b = 8.424 Å, c = 8.525 Å, α = 118.7 °, β = 105.6 °, γ = 100.6 °
   Mg: 5 O at 1.88–2.13 Å
   Mn: 5 to 6 O at 1.89–2.36 Å
   V: 6 O at 1.83–2.02 Å
   Cr: 4 to 6 O at 1.88–2.08 Å
   P: 4 O at 1.48–1.59 Å
   O: 1 P at 1.48–1.59 Å, 0 to 2 Mn at 1.89–2.36 Å, 0 to 1 Mg at 1.88–2.13 Å, 0 to 1 V at 1.83–2.02 Å, 0 to 1 Cr at 1.88–2.08 Å
5) P1, 424.8 Å³ per formula unit, relative energy 0.0 kcal/mol; a = 8.262 Å, b = 8.289 Å, c = 8.339 Å, α = 62.3 °, β = 62.6 °, γ = 62.1 °
   Mg: 7 O at 1.92–2.37 Å
   Mn: 6 to 7 O at 1.88–2.61 Å
   V: 6 O at 1.91–2.04 Å
   Cr: 6 O at 1.99–2.13 Å
   P: 4 O at 1.48–1.59 Å
   O: 1 P at 1.48–1.59 Å, 0 to 2 Mn at 1.88–2.61 Å, 0 to 1 Cr at 1.99–2.13 Å, 0 to 1 V at 1.91–2.04 Å, 0 to 1 Mg at 1.92–2.37 Å


Polymorphs of MgMn3FeO8 (±2 kcal/mol)

A) Cm, 141.1 Å³ per formula unit, relative energy 0.0 kcal/mol
   Mg: 4 O at 1.95–1.99 Å
   Mn: 6 O at 1.86–2.18 Å, 0 to 1 Mn at 2.79 Å
   Fe: 6 O at 1.99–2.05 Å
   O: 2 to 3 Mn at 1.86–2.18 Å, 0 to 1 Mg at 1.95–1.99 Å, 0 to 1 Fe at 1.99–2.05 Å
B) R3m, 205.5 Å³ per formula unit, relative energy 152.1 kcal/mol
   Mg: 3 O at 1.97 Å
   Mn: 6 O at 1.87–1.96 Å, 1 Fe at 2.72 Å, 2 Mn at 2.80 Å
   Fe: 3 O at 1.84 Å, 3 Mn at 2.72 Å
   O: 2 to 3 Mn at 1.87–1.96 Å, 0 to 1 Mg at 1.97 Å, 0 to 1 Fe at 1.84 Å
C) C2/m, 139.7 Å³ per formula unit, relative energy 12.9 kcal/mol
   Mg: 6 O at 2.05–2.12 Å
   Mn: 6 O at 1.90–2.24 Å
   Fe: 6 O at 1.99–2.03 Å
   O: 2 to 3 Mn at 1.90–2.24 Å, 0 to 1 Mg at 2.05–2.12 Å, 0 to 1 Fe at 1.99–2.03 Å
D) R-3m, 138.6 Å³ per formula unit, relative energy 6.2 kcal/mol
   Mg: 6 O at 2.07 Å
   Mn: 6 O at 1.91–1.93 Å
   Fe: 6 O at 2.06 Å
   O: 2 to 3 Mn at 1.91–1.93 Å, 0 to 1 Fe at 2.06 Å, 0 to 1 Mg at 2.07 Å


Polymorphs of MgMn3TeO8 (±8 kJ/mol)

A) C2/m, 160.4 Å³ per formula unit, energy above the lowest 0.0 kJ/mol
   Mg: 6 O at 2.10–2.16 Å
   Mn: 6 O at 1.90–2.24 Å
   Te: 6 O at 1.91–1.94 Å
   O: 2 to 3 Mn at 1.90–2.24 Å, 0 to 1 Mg at 2.10–2.16 Å, 0 to 1 Te at 1.91–1.94 Å

B) Cm, 158.1 Å³ per formula unit, energy above the lowest 10.7 kJ/mol
   Mg: 4 O at 1.98–2.07 Å
   Mn: 6 O at 1.85–2.30 Å
   Te: 6 O at 1.89–1.98 Å
   O: 2 to 3 Mn at 1.85–2.30 Å, 0 to 1 Mg at 1.98–2.07 Å, 0 to 1 Te at 1.89–1.98 Å

C) P-1, 157.4 Å³ per formula unit, energy above the lowest 1.7 kJ/mol
   Mg: 6 O at 2.10–2.14 Å
   Mn: 6 O at 1.91–2.30 Å
   Te: 6 O at 1.91–1.96 Å
   O: 2 to 3 Mn at 1.91–2.30 Å, 0 to 1 Mg at 2.10–2.14 Å, 0 to 1 Te at 1.91–1.96 Å


Polymorphs of MgMn3TiO8 (±2 kcal/mol)

a) C2/m, 143.6 Å³ per formula unit, energy above the lowest 16.3 kcal/mol
   Mg: 6 O at 2.10–2.34 Å
   Ti: 6 O at 1.96–2.05 Å, 2 Mn at 2.85 Å
   Mn: 6 O at 1.90–2.20 Å, 0 to 2 Ti at 2.85 Å
   O: 2 to 3 Mn at 1.90–2.20 Å, 0 to 1 Ti at 1.96–2.05 Å, 0 to 1 Mg at 2.10–2.34 Å
b) C2/m, 140.4 Å³ per formula unit, energy above the lowest 18.1 kcal/mol
   Mg: 6 O at 2.09–2.26 Å
   Ti: 6 O at 1.95–2.06 Å, 2 Mn at 2.83 Å
   Mn: 6 O at 1.90–2.16 Å, 0 to 2 Ti at 2.83 Å
   O: 2 to 3 Mn at 1.90–2.16 Å, 0 to 1 Ti at 1.95–2.06 Å, 0 to 1 Mg at 2.09–2.26 Å
c) P1, 144.7 Å³ per formula unit, energy above the lowest 1.1 kcal/mol
   Mg: 4 O at 1.93–2.01 Å
   Ti: 6 O at 1.82–2.03 Å, 2 Mn at 2.81–2.88 Å
   Mn: 6 O at 1.84–2.24 Å, 0 to 1 Ti at 2.81–2.88 Å, 0 to 1 Mn at 2.79 Å
   O: 2 to 3 Mn at 1.84–2.24 Å, 0 to 1 Ti at 1.82–2.03 Å, 0 to 1 Mg at 1.93–2.01 Å
d) Cm, 144.5 Å³ per formula unit, energy above the lowest 0.0 kcal/mol
   Mg: 4 O at 1.96–2.01 Å
   Ti: 6 O at 1.87–2.05 Å, 1 Mn at 2.77 Å
   Mn: 6 O at 1.87–2.21 Å, 0 to 1 Ti at 2.77 Å, 0 to 1 Mn at 2.81 Å
   O: 2 to 3 Mn at 1.87–2.21 Å, 0 to 1 Mg at 1.96–2.01 Å, 0 to 1 Ti at 1.87–2.05 Å
e) C2/m, 149.3 Å³ per formula unit, energy above the lowest 5.9 kcal/mol
   Mg: 6 O at 2.06 Å
   Ti: 6 O at 1.94–1.98 Å
   Mn: 6 O at 1.90–2.21 Å
   O: 2 to 3 Mn at 1.90–2.21 Å, 0 to 1 Ti at 1.94–1.98 Å, 0 to 1 Mg at 2.06 Å
f) C2/m, 146.3 Å³ per formula unit, energy above the lowest 11.6 kcal/mol
   Mg: 6 O at 2.07–2.10 Å
   Ti: 6 O at 1.95–1.99 Å
   Mn: 6 O at 1.91–2.13 Å
   O: 2 to 3 Mn at 1.91–2.13 Å, 0 to 1 Mg at 2.07–2.10 Å, 0 to 1 Ti at 1.95–1.99 Å


Polymorphs of MgMn3V2O10

1) P1, 178.4 Å³ per formula unit, energy above the lowest 8.1 kcal/mol; a = 5.125 Å, b = 5.238 Å, c = 7.472 Å, α = 101.4 °, β = 108.3 °, γ = 102.2 °
   Mg: 4 O at 1.93–2.04 Å
   Mn: 6 O at 1.85–2.29 Å
   V: 6 O at 1.66–2.12 Å, 1 V at 2.86 Å
   O: 0 to 3 Mn at 1.85–2.29 Å, 1 to 2 V at 1.66–2.12 Å, 0 to 1 Mg at 1.93–2.04 Å
2) P-1, 181.3 Å³ per formula unit, energy above the lowest 21.3 kcal/mol; a = 5.023 Å, b = 5.341 Å, c = 7.623 Å, α = 109.5 °, β = 101.3 °, γ = 101.3 °
   Mg: 6 O at 2.05–2.08 Å
   Mn: 6 O at 1.82–2.22 Å
   V: 6 O at 1.71–2.12 Å
   O: 0 to 3 Mn at 1.82–2.22 Å, 1 to 2 V at 1.71–2.12 Å, 0 to 1 Mg at 2.05–2.08 Å
3) P1, 179.9 Å³ per formula unit, energy above the lowest 1.9 kcal/mol; a = 5.034 Å, b = 5.171 Å, c = 7.689 Å, α = 70.7 °, β = 74.7 °, γ = 76.6 °
   Mg: 4 O at 1.93–1.99 Å
   Mn: 6 O at 1.89–2.27 Å
   V: 6 O at 1.65–2.30 Å, 1 V at 2.77 Å
   O: 0 to 3 Mn at 1.89–2.27 Å, 1 to 2 V at 1.65–2.30 Å, 0 to 1 Mg at 1.93–1.99 Å
4) P1, 179.1 Å³ per formula unit, energy above the lowest 0.0 kcal/mol; a = 4.984 Å, b = 5.137 Å, c = 7.458 Å, α = 76.6 °, β = 75.8 °, γ = 81.1 °
   Mg: 6 O at 2.02–2.23 Å
   Mn: 6 O at 1.89–2.64 Å, 0 to 1 Mn at 2.82 Å
   V: 6 O at 1.66–2.19 Å, 1 V at 2.70 Å
   O: 0 to 3 Mn at 1.89–2.64 Å, 1 to 2 V at 1.66–2.19 Å, 0 to 1 Mg at 2.02–2.23 Å